Crystal structures (calculated, ±3 kJ/mol per atom)

Li2Fe3SnO8
Space group Cm (No. 8), 28 atoms in the conventional cell
Cell: a = 10.226 Å, b = 5.887 Å, c = 5.871 Å, β = 123.84 °
Li ×2; neighbours 4 O at 1.90–2.02 Å
Li ×2; neighbours 6 O at 2.05–2.09 Å
Fe ×2; neighbours 6 O at 1.78–2.24 Å
Fe ×4; neighbours 6 O at 1.89–2.08 Å
Sn ×2; neighbours 4 O at 1.94–1.97 Å
O ×2; neighbours 1 Li at 1.92 Å, 3 Fe at 1.99–2.04 Å
O ×4; neighbours 2 Fe at 1.78–2.02 Å, 2 Li at 2.02–2.09 Å
O ×2; neighbours 2 Fe at 1.89 Å, 2 Li at 1.90–2.07 Å
O ×2; neighbours 1 Sn at 1.94 Å, 2 Fe at 2.04 Å, 1 Li at 2.06 Å
O ×4; neighbours 1 Sn at 1.96 Å, 2 Fe at 1.98–2.08 Å, 1 Li at 2.05 Å
O ×2; neighbours 1 Sn at 1.97 Å, 3 Fe at 2.07–2.24 Å
Volume 146.8 Å³ per formula unit, formation energy -2357 kJ/mol

---

K2NaFeO3
Space group Cmme (No. 67), 28 atoms in the conventional cell
Cell: a = 6.183 Å, b = 10.942 Å, c = 6.653 Å
K ×4; neighbours 8 O at 2.75–3.47 Å
K ×4; neighbours 6 O at 2.74–2.84 Å
Na ×4; neighbours 4 O at 2.30 Å
Fe ×4; neighbours 4 O at 1.85–1.90 Å
O ×4; neighbours 2 Fe at 1.90 Å, 4 K at 2.74–2.75 Å
O ×8; neighbours 1 Fe at 1.85 Å, 2 Na at 2.30 Å, 5 K at 2.78–3.47 Å
Volume 112.5 Å³ per formula unit, formation energy -1148 kJ/mol

---

TlSr2MgCuO5
Space group Cm (No. 8), 20 atoms in the conventional cell
Cell: a = 22.952 Å, b = 3.418 Å, c = 3.653 Å, β = 99.15 °
Sr ×2; neighbours 7 O at 2.51–2.87 Å
Sr ×2; neighbours 7 O at 2.55–2.65 Å
Mg ×2; neighbours 4 O at 1.96–2.10 Å
Tl ×2; neighbours 6 O at 2.07–2.53 Å
Cu ×2; neighbours 2 O at 1.83 Å
O ×2; neighbours 1 Tl at 2.11 Å, 4 Sr at 2.54 Å
O ×2; neighbours 1 Tl at 2.07 Å, 4 Sr at 2.55 Å
O ×2; neighbours 2 Cu at 1.83 Å, 2 Mg at 2.10 Å, 2 Sr at 2.87 Å
O ×2; neighbours 4 Tl at 2.47–2.53 Å, 2 Sr at 2.51–2.65 Å
O ×2; neighbours 2 Mg at 1.96 Å, 2 Sr at 2.57 Å
Volume 141.5 Å³ per formula unit, formation energy -2030 kJ/mol